# Relaxed crystal structures (calculated, from a machine-learned potential, ±1.2 kcal/mol per atom)

### Ca3InP3
Space group Pnma (No. 62), 28 atoms in the conventional cell
Cell: a = 11.978 Å, b = 4.128 Å, c = 13.422 Å
Ca ×4; neighbours 6 P at 2.91–3.28 Å, 3 In at 3.56–3.69 Å, 8 Ca at 3.61–4.24 Å
Ca ×4; neighbours 5 P at 2.82–2.99 Å, 2 In at 3.21 Å, 7 Ca at 3.50–4.13 Å
Ca ×4; neighbours 5 P at 2.90–3.01 Å, 7 Ca at 3.50–4.13 Å, 2 In at 3.64 Å
In ×4; neighbours 4 P at 2.56–2.61 Å, 7 Ca at 3.21–3.69 Å
P ×4; neighbours 2 In at 2.56 Å, 4 Ca at 2.82–3.03 Å
P ×4; neighbours 1 In at 2.61 Å, 6 Ca at 2.91–3.01 Å
P ×4; neighbours 1 In at 2.59 Å, 6 Ca at 2.88–3.28 Å
Volume 165.9 Å³ per formula unit, formation energy -177 kcal/mol

---

### LiTiO2
Space group R-3m (No. 166), 12 atoms in the conventional cell
Cell: a = 2.906 Å, c = 14.712 Å
Li ×3; neighbours 6 O at 2.12 Å
Ti ×3; neighbours 6 O at 2.04 Å
O ×6; neighbours 3 Ti at 2.04 Å, 3 Li at 2.12 Å
Volume 35.9 Å³ per formula unit, formation energy -262 kcal/mol
Same arrangement of atoms: CaMnS2, K2BrCl, TiVN2, NaSmS2

---

### Li2NiP4O12
Space group Cc (No. 9), 76 atoms in the conventional cell
Cell: a = 9.337 Å, b = 13.855 Å, c = 7.766 Å, β = 108.07 °
Li ×4; neighbours 4 O at 1.91–2.18 Å
Li ×4; neighbours 5 O at 1.98–2.21 Å
Ni ×4; neighbours 6 O at 2.01–2.10 Å
P ×4; neighbours 4 O at 1.49–1.58 Å
P ×4; neighbours 4 O at 1.47–1.60 Å
P ×4; neighbours 4 O at 1.48–1.59 Å
P ×4; neighbours 4 O at 1.48–1.59 Å
O ×4; neighbours 1 P at 1.50 Å, 1 Ni at 2.06 Å, 1 Li at 2.18 Å
O ×4; neighbours 2 P at 1.57–1.60 Å
O ×4; neighbours 1 P at 1.49 Å, 1 Li at 2.03 Å, 1 Ni at 2.10 Å
O ×4; neighbours 1 P at 1.49 Å, 1 Li at 1.98 Å, 1 Ni at 2.02 Å
O ×4; neighbours 1 P at 1.47 Å, 1 Li at 1.91 Å
O ×4; neighbours 2 P at 1.58 Å
O ×4; neighbours 1 P at 1.48 Å, 2 Li at 1.92–1.98 Å
O ×4; neighbours 1 P at 1.51 Å, 1 Ni at 2.08 Å, 2 Li at 2.13–2.21 Å
O ×4; neighbours 1 P at 1.49 Å, 1 Li at 2.02 Å, 1 Ni at 2.07 Å
O ×4; neighbours 2 P at 1.58–1.60 Å
O ×4; neighbours 2 P at 1.59 Å
O ×4; neighbours 1 P at 1.48 Å, 1 Ni at 2.01 Å
Volume 238.8 Å³ per formula unit, formation energy -1055 kcal/mol

---

### TmB3O6
Space group Pnma (No. 62), 160 atoms in the conventional cell
Cell: a = 15.750 Å, b = 7.340 Å, c = 12.105 Å
Tm ×4; neighbours 10 O at 2.24–3.16 Å
Tm ×4; neighbours 8 O at 2.22–2.78 Å
Tm ×4; neighbours 9 O at 2.23–2.98 Å
Tm ×4; neighbours 10 O at 2.27–3.01 Å
B ×8; neighbours 4 O at 1.43–1.51 Å
B ×8; neighbours 4 O at 1.44–1.52 Å
B ×8; neighbours 4 O at 1.43–1.52 Å
B ×8; neighbours 4 O at 1.45–1.51 Å
B ×8; neighbours 4 O at 1.44–1.50 Å
B ×8; neighbours 4 O at 1.46 Å
O ×8; neighbours 2 B at 1.47–1.51 Å, 2 Tm at 2.35–2.53 Å
O ×8; neighbours 2 B at 1.44–1.46 Å, 2 Tm at 2.31–3.01 Å
O ×8; neighbours 2 B at 1.44 Å, 1 Tm at 2.24 Å
O ×4; neighbours 2 B at 1.44 Å, 1 Tm at 2.26 Å
O ×8; neighbours 2 B at 1.46 Å, 2 Tm at 2.27–3.16 Å
O ×4; neighbours 2 B at 1.49 Å, 2 Tm at 2.48–2.78 Å
O ×4; neighbours 2 B at 1.45 Å, 1 Tm at 2.29 Å
O ×8; neighbours 1 B at 1.44 Å, 3 Tm at 2.22–2.53 Å
O ×4; neighbours 2 B at 1.45 Å, 1 Tm at 2.53 Å
O ×8; neighbours 2 B at 1.48–1.51 Å, 2 Tm at 2.34–2.46 Å
O ×8; neighbours 2 B at 1.43–1.46 Å, 1 Tm at 2.23 Å
O ×4; neighbours 2 B at 1.52 Å, 2 Tm at 2.32–2.59 Å
O ×8; neighbours 3 B at 1.50–1.52 Å
O ×4; neighbours 2 B at 1.46 Å, 2 Tm at 2.36–2.98 Å
O ×8; neighbours 2 B at 1.43 Å, 1 Tm at 2.24 Å
Volume 87.5 Å³ per formula unit, formation energy -720 kcal/mol

---

### PbHIO
Space group Pnma (No. 62), 16 atoms in the conventional cell
Cell: a = 7.723 Å, b = 4.169 Å, c = 10.353 Å
H ×4; neighbours 1 O at 0.97 Å
Pb ×4; neighbours 3 O at 2.36–2.46 Å, 5 I at 3.40–3.65 Å
I ×4; neighbours 5 Pb at 3.40–3.65 Å
O ×4; neighbours 1 H at 0.97 Å, 3 Pb at 2.36–2.46 Å
Volume 83.3 Å³ per formula unit, formation energy -90 kcal/mol

---

### Ca3Ga2P4
Space group C2/c (No. 15), 36 atoms in the conventional cell
Cell: a = 12.586 Å, b = 9.847 Å, c = 6.409 Å, β = 91.21 °
Ca ×8; neighbours 6 P at 2.84–3.27 Å, 3 Ga at 3.33–3.65 Å, 6 Ca at 3.57–4.14 Å
Ca ×4; neighbours 6 P at 2.81–3.02 Å, 4 Ga at 3.33–3.53 Å, 4 Ca at 3.57–3.77 Å
Ga ×8; neighbours 4 P at 2.35–2.44 Å, 1 Ga at 3.04 Å, 5 Ca at 3.33–3.65 Å
P ×8; neighbours 2 Ga at 2.42–2.44 Å, 5 Ca at 2.94–3.27 Å
P ×8; neighbours 2 Ga at 2.35 Å, 4 Ca at 2.81–2.93 Å
Volume 198.5 Å³ per formula unit, formation energy -208 kcal/mol